Relaxed crystal structures (calculated, from a machine-learned potential, ±0.05 eV/atom)

NbTe4I6
Space group P-1 (No. 2), 22 atoms in the conventional cell
Cell: a = 7.766 Å, b = 10.771 Å, c = 12.000 Å, α = 111.74 °, β = 107.10 °, γ = 98.34 °
Nb ×2 at 0.4860 0.3451 0.4566
Te ×2 at 0.5849 0.8534 0.8071
Te ×2 at 0.7349 0.5250 0.4161
Te ×2 at 0.5214 0.2046 0.6236
Te ×2 at 0.7999 0.5580 0.6587
I ×2 at 0.8161 0.9165 0.6444
I ×2 at 0.1561 0.6478 0.1506
I ×2 at 0.6770 0.2285 0.1020
I ×2 at 0.7163 0.7468 0.2438
I ×2 at 0.8681 0.8104 0.9801
I ×2 at 0.2482 0.8247 0.5611
Volume 427.0 Å³ per formula unit, formation energy -0.286 eV/atom

Mg2HPO5
Space group Pnma (No. 62), 36 atoms in the conventional cell
Cell: a = 8.211 Å, b = 6.107 Å, c = 7.363 Å
Mg ×4 at 0.1765 0.2500 0.0772
Mg ×4 at 0.0000 0.5000 0.5000
P ×4 at 0.8232 0.2500 0.8327
H ×4 at 0.9477 0.2500 0.2355
O ×4 at 0.0418 0.2500 0.3141
O ×4 at 0.9797 0.2500 0.9384
O ×8 at 0.2214 0.4547 0.6253
O ×4 at 0.3649 0.2500 0.8736
Volume 92.3 Å³ per formula unit, formation energy -2.733 eV/atom